Relaxed crystal structures (computed, machine-learned potential, ±0.03 eV/atom)

MgCoLaCrO6
Space group Pc (No. 7), 20 atoms in the conventional cell
Cell: a = 5.185 Å, b = 5.264 Å, c = 9.116 Å, β = 124.57 °
La ×2 at 0.2534 0.2190 0.2498; neighbours 12 O at 2.30–3.07 Å
Mg ×2 at 0.7220 0.6981 0.2452; neighbours 6 O at 2.11–2.30 Å
Cr ×2 at 0.9931 0.2554 0.4996; neighbours 6 O at 1.83–1.99 Å
Co ×2 at 0.4995 0.2513 0.0005; neighbours 6 O at 1.89–1.97 Å
O ×2 at 0.8144 0.7032 0.7477; neighbours 1 Co at 1.90 Å, 1 Cr at 1.94 Å, 1 Mg at 2.16 Å, 2 La at 2.30–2.95 Å
O ×2 at 0.2855 0.4890 0.0509; neighbours 1 Cr at 1.88 Å, 1 Co at 1.89 Å, 1 Mg at 2.22 Å, 2 La at 2.38–3.07 Å
O ×2 at 0.6898 0.4833 0.4539; neighbours 1 Cr at 1.83 Å, 1 Co at 1.89 Å, 1 Mg at 2.30 Å, 2 La at 2.40–3.05 Å
O ×2 at 0.3587 0.9531 0.0544; neighbours 1 Co at 1.91 Å, 1 Cr at 1.99 Å, 1 Mg at 2.16 Å, 2 La at 2.56–2.67 Å
O ×2 at 0.7533 0.9545 0.4461; neighbours 1 Cr at 1.90 Å, 1 Co at 1.97 Å, 1 Mg at 2.20 Å, 2 La at 2.57–2.66 Å
O ×2 at 0.1303 0.2383 0.7519; neighbours 1 Co at 1.97 Å, 1 Cr at 1.99 Å, 1 Mg at 2.11 Å, 2 La at 2.49–2.93 Å
Volume 102.4 Å³ per formula unit, formation energy −2.429 eV/atom

---

CoLaCrO6
Space group Pc (No. 7), 18 atoms in the conventional cell
Cell: a = 4.971 Å, b = 6.213 Å, c = 9.085 Å, β = 122.90 °
La ×2 at 0.2152 0.6121 0.2527; neighbours 9 O at 2.40–2.81 Å
Cr ×2 at 0.9960 0.8344 0.5237; neighbours 5 O at 1.65–2.06 Å
Co ×2 at 0.4605 0.8336 0.0293; neighbours 5 O at 1.77–2.54 Å
O ×2 at 0.6920 0.2358 0.7616; neighbours 1 Co at 1.82 Å, 1 Cr at 2.06 Å, 2 La at 2.51–2.81 Å
O ×2 at 0.8532 0.9314 0.0406; neighbours 1 Cr at 1.66 Å, 1 Co at 1.99 Å, 1 La at 2.67 Å
O ×2 at 0.2305 0.9079 0.4332; neighbours 1 Cr at 1.81 Å, 1 Co at 1.89 Å, 1 La at 2.44 Å
O ×2 at 0.7747 0.3714 0.0293; neighbours 1 Cr at 1.71 Å, 2 La at 2.51–2.54 Å
O ×2 at 0.1969 0.3884 0.4618; neighbours 1 Co at 1.77 Å, 2 La at 2.40–2.59 Å
O ×2 at 0.3207 0.7819 0.7177; neighbours 1 Cr at 1.65 Å, 1 Co at 2.54 Å, 1 La at 2.56 Å
Volume 117.8 Å³ per formula unit, formation energy −1.956 eV/atom

---

Li4Co2Mn3Cr3O16
Space group P1 (No. 1), 28 atoms in the conventional cell
Cell: a = 5.684 Å, b = 5.685 Å, c = 9.141 Å, α = 89.24 °, β = 89.53 °, γ = 60.08 °
Li ×1 at 0.6741 0.6575 0.1066; neighbours 4 O at 1.89–1.94 Å
Li ×1 at 0.9930 0.0063 0.0027; neighbours 4 O at 1.71–1.94 Å
Li ×1 at 0.0011 0.9988 0.5037; neighbours 4 O at 1.71–1.89 Å
Li ×1 at 0.3321 0.3280 0.6055; neighbours 4 O at 1.89–1.94 Å
Mn ×1 at 0.8238 0.3435 0.7846; neighbours 6 O at 1.86–2.00 Å
Mn ×1 at 0.6633 0.1668 0.2876; neighbours 6 O at 1.88–1.93 Å, 1 Mn at 2.79 Å
Mn ×1 at 0.1717 0.1672 0.2870; neighbours 6 O at 1.87–1.94 Å, 1 Mn at 2.79 Å
Cr ×1 at 0.8266 0.8306 0.7855; neighbours 6 O at 1.92–2.01 Å
Cr ×1 at 0.3321 0.8362 0.7947; neighbours 6 O at 1.85–1.99 Å
Cr ×1 at 0.1712 0.6587 0.2870; neighbours 6 O at 1.93–1.98 Å
Co ×1 at 0.6614 0.6720 0.5179; neighbours 6 O at 1.90–2.03 Å
Co ×1 at 0.3404 0.3322 0.0188; neighbours 6 O at 1.90–2.01 Å
O ×1 at 0.8292 0.8405 0.4010; neighbours 1 Li at 1.89 Å, 1 Mn at 1.90 Å, 1 Co at 1.96 Å, 1 Cr at 1.98 Å
O ×1 at 0.5135 0.9551 0.6569; neighbours 1 Li at 1.89 Å, 1 Co at 1.90 Å, 2 Cr at 1.94 Å
O ×1 at 0.6691 0.6557 0.8990; neighbours 1 Mn at 1.87 Å, 1 Li at 1.90 Å, 2 Cr at 1.92 Å
O ×1 at 0.9954 0.0114 0.6901; neighbours 1 Li at 1.71 Å, 1 Mn at 1.86 Å, 2 Cr at 1.92 Å
O ×1 at 0.9984 0.0078 0.1894; neighbours 1 Li at 1.71 Å, 2 Mn at 1.87 Å, 1 Cr at 1.93 Å
O ×1 at 0.3299 0.8397 0.4000; neighbours 1 Li at 1.88 Å, 1 Mn at 1.91 Å, 1 Co at 1.96 Å, 1 Cr at 1.98 Å
O ×1 at 0.9559 0.5167 0.6555; neighbours 1 Mn at 1.90 Å, 1 Li at 1.91 Å, 1 Co at 1.92 Å, 1 Cr at 1.97 Å
O ×1 at 0.5181 0.5224 0.6598; neighbours 1 Mn at 1.90 Å, 1 Co at 1.93 Å, 1 Li at 1.94 Å, 1 Cr at 1.99 Å
O ×1 at 0.1775 0.6650 0.8982; neighbours 2 Cr at 1.85–2.01 Å, 1 Li at 1.94 Å, 1 Co at 1.97 Å
O ×1 at 0.8345 0.3297 0.3964; neighbours 1 Li at 1.89 Å, 2 Mn at 1.93 Å, 1 Co at 2.03 Å
O ×1 at 0.4881 0.4701 0.1573; neighbours 1 Li at 1.89 Å, 1 Co at 1.90 Å, 1 Mn at 1.91 Å, 1 Cr at 1.97 Å
O ×1 at 0.0465 0.4701 0.1566; neighbours 1 Li at 1.89 Å, 1 Mn at 1.90 Å, 1 Co at 1.92 Å, 1 Cr at 1.97 Å
O ×1 at 0.3398 0.3198 0.3958; neighbours 2 Mn at 1.88 Å, 1 Li at 1.92 Å, 1 Cr at 1.93 Å
O ×1 at 0.6695 0.1699 0.9003; neighbours 1 Li at 1.85 Å, 1 Mn at 1.92 Å, 1 Co at 1.95 Å, 1 Cr at 1.98 Å
O ×1 at 0.4837 0.0379 0.1596; neighbours 1 Co at 1.93 Å, 2 Mn at 1.93 Å, 1 Li at 1.94 Å
O ×1 at 0.1728 0.1645 0.8952; neighbours 1 Cr at 1.87 Å, 1 Li at 1.92 Å, 1 Mn at 2.00 Å, 1 Co at 2.01 Å
Volume 256.0 Å³ per formula unit, formation energy −1.985 eV/atom

---

Li4Co3Mn2Cr3O16
Space group P1 (No. 1), 28 atoms in the conventional cell
Cell: a = 5.637 Å, b = 5.638 Å, c = 9.128 Å, α = 90.18 °, β = 90.12 °, γ = 119.86 °
Li ×1 at 0.6663 0.3326 0.1074; neighbours 4 O at 1.88–1.90 Å
Li ×1 at 0.9910 0.9886 0.0046; neighbours 4 O at 1.71–1.91 Å
Li ×1 at 0.9959 0.9901 0.5034; neighbours 4 O at 1.73–1.92 Å
Li ×1 at 0.3363 0.6691 0.6003; neighbours 4 O at 1.87–1.90 Å
Mn ×1 at 0.6729 0.3452 0.5137; neighbours 6 O at 1.89–1.96 Å
Mn ×1 at 0.3300 0.6649 0.0165; neighbours 6 O at 1.92–1.94 Å
Cr ×1 at 0.3429 0.1695 0.7880; neighbours 6 O at 1.91–1.98 Å
Cr ×1 at 0.8207 0.1671 0.7851; neighbours 6 O at 1.85–1.98 Å
Cr ×1 at 0.1682 0.3357 0.2911; neighbours 6 O at 1.88–1.95 Å
Co ×1 at 0.8304 0.6594 0.7877; neighbours 6 O at 1.87–1.96 Å
Co ×1 at 0.1690 0.8262 0.2860; neighbours 6 O at 1.86–1.97 Å
Co ×1 at 0.6574 0.8260 0.2857; neighbours 6 O at 1.87–1.97 Å
O ×1 at 0.3348 0.1722 0.3980; neighbours 1 Cr at 1.88 Å, 1 Li at 1.92 Å, 1 Mn at 1.96 Å, 1 Co at 1.97 Å
O ×1 at 0.5266 0.0405 0.6514; neighbours 1 Li at 1.87 Å, 2 Cr at 1.89–1.98 Å, 1 Mn at 1.95 Å
O ×1 at 0.6781 0.3382 0.8989; neighbours 2 Cr at 1.85–1.92 Å, 1 Co at 1.87 Å, 1 Li at 1.90 Å
O ×1 at 0.9938 0.9969 0.6924; neighbours 1 Li at 1.73 Å, 1 Co at 1.87 Å, 2 Cr at 1.88–1.91 Å
O ×1 at 0.9957 0.9921 0.1916; neighbours 1 Li at 1.71 Å, 2 Co at 1.87 Å, 1 Cr at 1.91 Å
O ×1 at 0.8388 0.1728 0.3970; neighbours 1 Cr at 1.88 Å, 1 Li at 1.92 Å, 1 Mn at 1.96 Å, 1 Co at 1.97 Å
O ×1 at 0.5254 0.4852 0.6564; neighbours 1 Li at 1.89 Å, 1 Co at 1.91 Å, 1 Mn at 1.91 Å, 1 Cr at 1.97 Å
O ×1 at 0.9629 0.4857 0.6564; neighbours 1 Li at 1.90 Å, 1 Co at 1.92 Å, 1 Mn at 1.92 Å, 1 Cr at 1.96 Å
O ×1 at 0.1608 0.3299 0.9034; neighbours 1 Li at 1.91 Å, 1 Mn at 1.93 Å, 2 Cr at 1.98 Å
O ×1 at 0.8343 0.6676 0.4009; neighbours 1 Li at 1.83 Å, 1 Mn at 1.89 Å, 2 Co at 1.95 Å
O ×1 at 0.0398 0.5184 0.1590; neighbours 1 Li at 1.88 Å, 1 Co at 1.90 Å, 1 Mn at 1.93 Å, 1 Cr at 1.95 Å
O ×1 at 0.4771 0.5175 0.1585; neighbours 1 Li at 1.88 Å, 1 Co at 1.90 Å, 1 Mn at 1.94 Å, 1 Cr at 1.95 Å
O ×1 at 0.3358 0.6701 0.3949; neighbours 2 Co at 1.86 Å, 1 Li at 1.87 Å, 1 Cr at 1.89 Å
O ×1 at 0.1653 0.8308 0.9035; neighbours 1 Li at 1.86 Å, 1 Mn at 1.92 Å, 1 Co at 1.95 Å, 1 Cr at 1.97 Å
O ×1 at 0.4775 0.9562 0.1602; neighbours 2 Co at 1.90 Å, 1 Li at 1.90 Å, 1 Mn at 1.93 Å
O ×1 at 0.6610 0.8297 0.9012; neighbours 1 Li at 1.87 Å, 1 Mn at 1.93 Å, 1 Co at 1.96 Å, 1 Cr at 1.97 Å
Volume 251.6 Å³ per formula unit, formation energy −1.908 eV/atom